Crystal structures (computed, machine-learned potential, ±1.5 kcal/mol per atom)

### PaTc2Al
Space group Fm-3m (No. 225), 16 atoms in the conventional cell
Cell: a = 6.473 Å
Pa ×4 at 0.5000 0.5000 0.5000; neighbours 8 Tc at 2.80 Å, 6 Al at 3.24 Å, 12 Pa at 4.58 Å
Al ×4 at 0.0000 0.0000 0.0000; neighbours 8 Tc at 2.80 Å, 6 Pa at 3.24 Å
Tc ×8 at 0.7500 0.2500 0.2500; neighbours 4 Al at 2.80 Å, 4 Pa at 2.80 Å, 6 Tc at 3.24 Å
Volume 67.8 Å³ per formula unit, formation energy -34 kcal/mol

### PaV2Al
Space group Fm-3m (No. 225), 16 atoms in the conventional cell
Cell: a = 6.414 Å
Pa ×4 at 0.5000 0.5000 0.5000; neighbours 8 V at 2.78 Å, 6 Al at 3.21 Å, 12 Pa at 4.54 Å
Al ×4 at 0.0000 0.0000 0.0000; neighbours 8 V at 2.78 Å, 6 Pa at 3.21 Å
V ×8 at 0.7500 0.7500 0.7500; neighbours 4 Pa at 2.78 Å, 4 Al at 2.78 Å, 6 V at 3.21 Å
Volume 66.0 Å³ per formula unit, formation energy -10 kcal/mol

### AlPb3
Space group P6_3/mmc (No. 194), 8 atoms in the conventional cell
Cell: a = 6.762 Å, c = 5.511 Å
Al ×2 at 0.3333 0.6667 0.7500
Pb ×6 at 0.1700 0.3400 0.2500; neighbours 8 Pb at 3.31–3.45 Å
Volume 109.1 Å³ per formula unit, formation energy 16 kcal/mol

### PbAl2Se4
Space group Pm (No. 6), 14 atoms in the conventional cell
Cell: a = 6.169 Å, b = 10.706 Å, c = 6.185 Å, β = 118.95 °
Al ×1 at 0.2219 0.5000 0.9383; neighbours 4 Se at 2.34–2.41 Å
Al ×1 at 0.7745 0.5000 0.2233; neighbours 4 Se at 2.34–2.41 Å
Al ×1 at 0.7631 0.0000 0.2502; neighbours 4 Se at 2.38–2.43 Å
Al ×1 at 0.2374 0.0000 0.7679; neighbours 4 Se at 2.38–2.42 Å
Pb ×2 at 0.4999 0.7498 0.5023; neighbours 8 Se at 3.15–3.23 Å
Se ×1 at 0.8072 0.5000 0.6278; neighbours 2 Al at 2.34–2.41 Å, 2 Pb at 3.15 Å
Se ×1 at 0.1874 0.5000 0.3102; neighbours 2 Al at 2.34–2.41 Å, 2 Pb at 3.17 Å
Se ×1 at 0.3452 0.0000 0.1938; neighbours 2 Al at 2.38–2.43 Å, 2 Pb at 3.16 Å
Se ×1 at 0.6542 0.0000 0.8247; neighbours 2 Al at 2.38–2.42 Å, 2 Pb at 3.20 Å
Se ×2 at 0.0001 0.8297 0.5090; neighbours 2 Al at 2.40 Å, 2 Pb at 3.18–3.22 Å
Se ×2 at 0.5003 0.6699 0.0059; neighbours 2 Al at 2.39 Å, 2 Pb at 3.19–3.23 Å
Volume 178.7 Å³ per formula unit, formation energy -147 kcal/mol

### Tc2AlPb
Space group F-43m (No. 216), 16 atoms in the conventional cell
Cell: a = 6.415 Å
Al ×4 at 0.2500 0.2500 0.7500; neighbours 10 Tc at 2.78–3.21 Å, 4 Pb at 2.78 Å
Tc ×4 at 0.2500 0.2500 0.2500; neighbours 4 Pb at 2.78 Å, 4 Tc at 2.78 Å, 6 Al at 3.21 Å
Tc ×4 at 0.5000 0.0000 0.5000; neighbours 4 Tc at 2.78 Å, 4 Al at 2.78 Å, 6 Pb at 3.21 Å
Pb ×4 at 0.5000 0.5000 0.5000; neighbours 10 Tc at 2.78–3.21 Å, 4 Al at 2.78 Å
Volume 66.0 Å³ per formula unit, formation energy 43 kcal/mol

### Pd5Al
Space group Pnma (No. 62), 24 atoms in the conventional cell
Cell: a = 10.711 Å, b = 3.962 Å, c = 8.065 Å
Al ×4 at 0.4204 0.7500 0.1138; neighbours 10 Pd at 2.53–2.75 Å
Pd ×4 at 0.5432 0.2500 0.2194; neighbours 3 Al at 2.53–2.72 Å, 10 Pd at 2.69–3.08 Å
Pd ×4 at 0.7033 0.7500 0.7150; neighbours 10 Pd at 2.67–2.79 Å, 2 Al at 2.75 Å
Pd ×4 at 0.8354 0.2500 0.5449; neighbours 3 Al at 2.53–2.67 Å, 10 Pd at 2.69–3.08 Å
Pd ×4 at 0.5698 0.2500 0.5707; neighbours 1 Al at 2.55 Å, 11 Pd at 2.71–2.87 Å
Pd ×4 at 0.6836 0.7500 0.3854; neighbours 1 Al at 2.54 Å, 11 Pd at 2.67–2.87 Å
Volume 85.6 Å³ per formula unit, formation energy -66 kcal/mol

### Pd2Al3
Space group P-3m1 (No. 164), 5 atoms in the conventional cell
Cell: a = 4.198 Å, c = 5.141 Å
Al ×1 at 0.0000 0.0000 0.0000; neighbours 6 Pd at 2.55 Å
Al ×2 at 0.3333 0.6667 0.6452; neighbours 5 Pd at 2.52–2.63 Å, 3 Al at 2.85 Å
Pd ×2 at 0.3333 0.6667 0.1559; neighbours 8 Al at 2.52–2.63 Å, 3 Pd at 2.91 Å
Volume 78.5 Å³ per formula unit, formation energy -94 kcal/mol

### Pd8Al21
Space group I4_1/a (No. 88), 116 atoms in the conventional cell, origin choice 2
Cell: a = 12.940 Å, c = 10.655 Å
Al ×4 at 0.5000 0.7500 0.1250; neighbours 4 Pd at 2.65 Å, 8 Al at 2.83–2.86 Å
Al ×16 at 0.4105 0.6960 0.5243; neighbours 3 Pd at 2.58–2.70 Å, 8 Al at 2.67–2.91 Å
Al ×16 at 0.9136 0.5020 0.0733; neighbours 4 Pd at 2.57–2.66 Å, 5 Al at 2.69–2.98 Å
Al ×16 at 0.7108 0.5319 0.1492; neighbours 4 Pd at 2.57–2.73 Å, 5 Al at 2.74–2.85 Å
Al ×16 at 0.4909 0.5317 0.1433; neighbours 4 Pd at 2.55–2.68 Å, 5 Al at 2.74–2.93 Å
Al ×16 at 0.5727 0.6558 0.3510; neighbours 4 Pd at 2.52–3.05 Å, 5 Al at 2.67–2.98 Å
Pd ×16 at 0.3706 0.1566 0.7198; neighbours 10 Al at 2.55–2.73 Å
Pd ×16 at 0.7135 0.1502 0.4192; neighbours 10 Al at 2.52–3.05 Å
Volume 446.0 Å³ per formula unit, formation energy -383 kcal/mol